Crystal structures (calculated, machine-learned potential, ±0.03 eV per atom)

Pb2As2O5
Space group P2_1/c (No. 14), 36 atoms in the conventional cell
Cell: a = 8.506 Å, b = 5.634 Å, c = 13.541 Å, β = 108.87 °
As ×4 at 0.1121 0.8729 0.4357; neighbours 3 O at 1.74–1.83 Å
As ×4 at 0.3840 0.1255 0.6287; neighbours 3 O at 1.73–1.84 Å
Pb ×4 at 0.3571 0.3505 0.3799; neighbours 5 O at 2.31–2.94 Å
Pb ×4 at 0.1508 0.6516 0.6985; neighbours 6 O at 2.27–3.03 Å
O ×4 at 0.1493 0.6707 0.3482; neighbours 1 As at 1.74 Å, 3 Pb at 2.27–3.03 Å
O ×4 at 0.1203 0.1311 0.3638; neighbours 1 As at 1.76 Å, 3 Pb at 2.31–2.83 Å
O ×4 at 0.3199 0.8865 0.5315; neighbours 2 As at 1.83 Å, 1 Pb at 2.94 Å
O ×4 at 0.2595 0.0442 0.7056; neighbours 1 As at 1.77 Å, 2 Pb at 2.31–2.39 Å
O ×4 at 0.5709 0.9941 0.6989; neighbours 1 As at 1.73 Å, 2 Pb at 2.39–2.49 Å
Volume 153.5 Å³ per formula unit, formation energy -12.10 eV per formula unit

Pb2TiAs2O9
Space group P2_1/c (No. 14), 56 atoms in the conventional cell
Cell: a = 6.808 Å, b = 16.475 Å, c = 7.256 Å, β = 113.81 °
Ti ×4 at 0.2426 0.2556 0.2153; neighbours 6 O at 1.72–2.11 Å
As ×4 at 0.7419 0.3377 0.9727; neighbours 4 O at 1.67–1.71 Å
As ×4 at 0.7619 0.5775 0.5156; neighbours 4 O at 1.66–1.72 Å
Pb ×4 at 0.7353 0.3775 0.4364; neighbours 7 O at 2.39–2.81 Å
Pb ×4 at 0.2215 0.4436 0.9537; neighbours 8 O at 2.47–3.08 Å
O ×4 at 0.9385 0.2833 0.1552; neighbours 1 As at 1.71 Å, 1 Ti at 1.99 Å
O ×4 at 0.8462 0.3985 0.8509; neighbours 1 As at 1.67 Å, 3 Pb at 2.47–3.08 Å
O ×4 at 0.5636 0.2698 0.8184; neighbours 1 As at 1.70 Å, 1 Ti at 2.05 Å, 1 Pb at 2.68 Å
O ×4 at 0.6110 0.3947 0.0802; neighbours 1 As at 1.69 Å, 3 Pb at 2.39–2.95 Å
O ×4 at 0.6545 0.6359 0.6452; neighbours 1 As at 1.70 Å, 1 Ti at 2.03 Å, 2 Pb at 2.48–2.99 Å
O ×4 at 0.5921 0.5118 0.3571; neighbours 1 As at 1.66 Å, 1 Pb at 2.39 Å
O ×4 at 0.8263 0.6401 0.3584; neighbours 1 As at 1.72 Å, 1 Ti at 1.98 Å, 2 Pb at 2.56–2.76 Å
O ×4 at 0.9888 0.5374 0.6794; neighbours 1 As at 1.66 Å, 2 Pb at 2.51–2.73 Å
O ×4 at 0.2377 0.2875 0.9876; neighbours 2 Ti at 1.72–2.11 Å, 1 Pb at 2.58 Å
Volume 186.1 Å³ per formula unit, formation energy -26.09 eV per formula unit

ZnPb2As2O9
Space group P2_1/m (No. 11), 28 atoms in the conventional cell
Cell: a = 7.966 Å, b = 5.797 Å, c = 8.866 Å, β = 115.48 °
Zn ×2 at 0.0000 0.5000 0.5000; neighbours 4 O at 1.87–2.16 Å
As ×2 at 0.0316 0.2500 0.1479; neighbours 4 O at 1.65–1.72 Å
As ×2 at 0.5699 0.2500 0.3371; neighbours 4 O at 1.66–1.71 Å
Pb ×2 at 0.7343 0.2500 0.7708; neighbours 7 O at 2.12–2.72 Å
Pb ×2 at 0.3290 0.2500 0.8707; neighbours 4 O at 2.10–2.61 Å
O ×2 at 0.5440 0.2500 0.5146; neighbours 1 As at 1.67 Å, 1 Pb at 2.12 Å
O ×2 at 0.0984 0.2500 0.9960; neighbours 1 As at 1.65 Å, 2 Pb at 2.52–2.72 Å
O ×2 at 0.1467 0.2500 0.6159; neighbours 2 Zn at 1.87 Å, 1 Pb at 2.10 Å
O ×2 at 0.7933 0.2500 0.0360; neighbours 1 As at 1.72 Å, 1 Pb at 2.19 Å
O ×2 at 0.7884 0.2500 0.3600; neighbours 1 As at 1.66 Å, 2 Zn at 2.16 Å
O ×4 at 0.4641 0.4865 0.2190; neighbours 1 As at 1.71 Å, 2 Pb at 2.23–2.61 Å
O ×4 at 0.8905 0.9794 0.7196; neighbours 1 As at 1.70 Å, 1 Pb at 2.17 Å
Volume 184.8 Å³ per formula unit, formation energy -18.68 eV per formula unit


Crystal structure (±4 kJ/mol per atom)

PuAsO4
Space group P2_1/c (No. 14), 24 atoms in the conventional cell
Cell: a = 6.678 Å, b = 7.111 Å, c = 8.250 Å, β = 126.08 °
Pu ×4 at 0.1847 0.3466 0.2821; neighbours 9 O at 2.42–2.91 Å
As ×4 at 0.3084 0.8374 0.1958; neighbours 4 O at 1.68 Å
O ×4 at 0.1735 0.0035 0.2467; neighbours 1 As at 1.68 Å, 2 Pu at 2.45–2.52 Å
O ×4 at 0.3460 0.8941 0.0171; neighbours 1 As at 1.68 Å, 2 Pu at 2.42–2.56 Å
O ×4 at 0.1048 0.6576 0.1069; neighbours 1 As at 1.69 Å, 3 Pu at 2.52–2.91 Å
O ×4 at 0.6035 0.7865 0.3826; neighbours 1 As at 1.68 Å, 2 Pu at 2.44–2.51 Å
Volume 79.2 Å³ per formula unit, formation energy -1476 kJ/mol